# Crystal structures (calculated, machine-learned potential, ±0.7 kcal/mol per atom)

### MgPr4Te8O22
Space group P1 (No. 1), 35 atoms in the conventional cell
Cell: a = 5.244 Å, b = 6.758 Å, c = 17.466 Å, α = 94.44 °, β = 95.58 °, γ = 112.26 °
Pr ×1; neighbours 8 O at 2.38–2.62 Å
Pr ×1; neighbours 8 O at 2.37–2.58 Å
Pr ×1; neighbours 8 O at 2.37–2.60 Å
Pr ×1; neighbours 8 O at 2.35–2.53 Å
Mg ×1; neighbours 3 O at 1.91–1.97 Å
Te ×1; neighbours 4 O at 1.83–2.32 Å
Te ×1; neighbours 2 O at 1.93–1.98 Å
Te ×1; neighbours 4 O at 1.83–2.37 Å
Te ×1; neighbours 3 O at 1.83–1.97 Å
Te ×1; neighbours 4 O at 1.87–2.17 Å
Te ×1; neighbours 3 O at 1.86–1.89 Å
Te ×1; neighbours 3 O at 1.87 Å
Te ×1; neighbours 3 O at 1.86–1.89 Å
O ×1; neighbours 2 Te at 1.98 Å
O ×1; neighbours 2 Te at 1.97–2.00 Å
O ×1; neighbours 1 Mg at 1.91 Å, 1 Te at 1.93 Å, 1 Pr at 2.50 Å
O ×1; neighbours 1 Te at 1.83 Å, 1 Pr at 2.40 Å
O ×1; neighbours 1 Te at 1.83 Å, 1 Pr at 2.39 Å
O ×1; neighbours 1 Te at 1.83 Å, 1 Pr at 2.37 Å
O ×1; neighbours 1 Mg at 1.91 Å, 1 Te at 2.17 Å, 2 Pr at 2.40–2.53 Å
O ×1; neighbours 1 Te at 1.88 Å, 2 Pr at 2.44–2.60 Å
O ×1; neighbours 1 Te at 1.88 Å, 2 Pr at 2.52–2.54 Å
O ×1; neighbours 1 Te at 1.88 Å, 2 Pr at 2.49–2.62 Å
O ×1; neighbours 1 Te at 1.87 Å, 2 Pr at 2.35–2.56 Å
O ×1; neighbours 1 Te at 1.87 Å, 2 Pr at 2.38–2.54 Å
O ×1; neighbours 2 Te at 1.89–2.37 Å, 1 Pr at 2.53 Å
O ×1; neighbours 1 Te at 1.87 Å, 1 Pr at 2.47 Å
O ×1; neighbours 2 Te at 1.89–2.32 Å, 1 Pr at 2.53 Å
O ×1; neighbours 1 Mg at 1.97 Å, 1 Te at 2.03 Å, 1 Pr at 2.58 Å
O ×1; neighbours 1 Te at 1.87 Å, 2 Pr at 2.40 Å
O ×1; neighbours 1 Te at 1.87 Å, 2 Pr at 2.37–2.42 Å
O ×1; neighbours 1 Te at 1.86 Å, 2 Pr at 2.38 Å
O ×1; neighbours 1 Te at 1.87 Å, 2 Pr at 2.41–2.43 Å
O ×1; neighbours 1 Te at 1.86 Å, 2 Pr at 2.38–2.52 Å
O ×1; neighbours 1 Te at 1.87 Å, 2 Pr at 2.40–2.53 Å
Volume 565.7 Å³ per formula unit, formation energy -1644 kcal/mol

---

### MgPr2Ti4O12
Space group Pm (No. 6), 19 atoms in the conventional cell
Cell: a = 5.293 Å, b = 7.587 Å, c = 5.464 Å, β = 90.03 °
Pr ×1; neighbours 12 O at 2.32–3.31 Å
Pr ×1; neighbours 10 O at 2.37–3.18 Å
Mg ×1; neighbours 8 O at 2.09–2.51 Å
Ti ×2; neighbours 6 O at 1.82–2.08 Å
Ti ×2; neighbours 6 O at 1.82–2.10 Å
O ×1; neighbours 2 Ti at 1.98 Å, 1 Mg at 2.21 Å, 2 Pr at 2.40–3.01 Å
O ×2; neighbours 2 Ti at 1.92–1.94 Å, 1 Pr at 2.32 Å, 1 Mg at 2.46 Å
O ×2; neighbours 2 Ti at 1.82–2.10 Å, 2 Pr at 2.56–2.61 Å
O ×1; neighbours 2 Ti at 2.00 Å, 1 Mg at 2.09 Å, 2 Pr at 2.43–3.18 Å
O ×1; neighbours 2 Ti at 1.92 Å, 2 Pr at 2.38–2.94 Å
O ×2; neighbours 2 Ti at 1.82–2.07 Å, 2 Pr at 2.37–3.31 Å, 1 Mg at 2.51 Å
O ×2; neighbours 2 Ti at 1.98–2.08 Å, 1 Mg at 2.30 Å, 2 Pr at 2.52–2.70 Å
O ×1; neighbours 2 Ti at 1.91 Å, 2 Pr at 2.43–3.10 Å
Volume 219.4 Å³ per formula unit, formation energy -1481 kcal/mol

---

### MgPrTi2O6
Space group Pc (No. 7), 20 atoms in the conventional cell
Cell: a = 5.303 Å, b = 5.434 Å, c = 9.254 Å, β = 124.49 °
Pr ×2; neighbours 11 O at 2.31–3.33 Å
Mg ×2; neighbours 6 O at 2.10–2.42 Å
Ti ×2; neighbours 6 O at 1.94–2.07 Å
Ti ×2; neighbours 6 O at 1.91–2.02 Å
O ×2; neighbours 2 Ti at 1.95–2.01 Å, 1 Mg at 2.22 Å, 2 Pr at 2.31–3.11 Å
O ×2; neighbours 2 Ti at 1.94 Å, 2 Pr at 2.35–3.33 Å, 1 Mg at 2.40 Å
O ×2; neighbours 2 Ti at 1.91–1.99 Å, 1 Pr at 2.34 Å, 1 Mg at 2.42 Å
O ×2; neighbours 2 Ti at 2.02 Å, 1 Mg at 2.16 Å, 2 Pr at 2.61–2.69 Å
O ×2; neighbours 2 Ti at 1.98–2.07 Å, 1 Mg at 2.17 Å, 2 Pr at 2.59–2.67 Å
O ×2; neighbours 2 Ti at 1.99–2.07 Å, 1 Mg at 2.10 Å, 2 Pr at 2.42–3.21 Å
Volume 109.9 Å³ per formula unit, formation energy -765 kcal/mol

---

### MgPr2V2O8
Space group C2 (No. 5), 26 atoms in the conventional cell
Cell: a = 6.536 Å, b = 10.440 Å, c = 6.282 Å, β = 120.97 °
Pr ×2; neighbours 8 O at 2.41–2.59 Å
Pr ×2; neighbours 8 O at 2.34–2.59 Å
Mg ×2; neighbours 4 O at 1.95 Å
V ×2; neighbours 4 O at 1.73–1.88 Å
V ×2; neighbours 4 O at 1.77–1.81 Å
O ×4; neighbours 1 V at 1.88 Å, 1 Mg at 1.96 Å, 2 Pr at 2.47–2.49 Å
O ×4; neighbours 1 V at 1.73 Å, 2 Pr at 2.41–2.59 Å
O ×4; neighbours 1 V at 1.81 Å, 1 Mg at 1.95 Å, 2 Pr at 2.58 Å
O ×4; neighbours 1 V at 1.77 Å, 2 Pr at 2.34–2.42 Å
Volume 183.8 Å³ per formula unit, formation energy -911 kcal/mol

---

### MgPrW2O6
Space group Pmn2_1 (No. 31), 20 atoms in the conventional cell
Cell: a = 7.660 Å, b = 5.615 Å, c = 5.355 Å
Pr ×2; neighbours 9 O at 2.31–3.26 Å
Mg ×2; neighbours 6 O at 2.06–2.37 Å
W ×4; neighbours 6 O at 1.99–2.09 Å
O ×2; neighbours 2 W at 2.04 Å, 1 Mg at 2.16 Å, 2 Pr at 2.31–3.26 Å
O ×4; neighbours 2 W at 1.99 Å, 1 Mg at 2.37 Å, 1 Pr at 2.41 Å
O ×4; neighbours 2 W at 2.06–2.09 Å, 1 Mg at 2.16 Å, 2 Pr at 2.64–2.68 Å
O ×2; neighbours 1 Mg at 2.06 Å, 2 W at 2.09 Å, 1 Pr at 2.41 Å
Volume 115.2 Å³ per formula unit, formation energy -544 kcal/mol

---

### MgPt3O6
Space group Cmmm (No. 65), 20 atoms in the conventional cell
Cell: a = 7.080 Å, b = 9.878 Å, c = 3.150 Å
Mg ×2; neighbours 8 O at 2.16–2.39 Å
Pt ×4; neighbours 6 O at 2.01–2.03 Å
Pt ×2; neighbours 4 O at 1.96 Å
O ×8; neighbours 3 Pt at 1.96–2.01 Å, 1 Mg at 2.39 Å
O ×4; neighbours 2 Pt at 2.03 Å, 2 Mg at 2.16 Å
Volume 110.2 Å³ per formula unit, formation energy -255 kcal/mol

---

### Mg2PtO4
Space group Imma (No. 74), 28 atoms in the conventional cell
Cell: a = 5.916 Å, b = 6.082 Å, c = 8.505 Å
Mg ×4; neighbours 4 O at 1.94–2.03 Å
Mg ×4; neighbours 6 O at 2.04–2.11 Å
Pt ×4; neighbours 6 O at 2.02 Å
O ×8; neighbours 2 Pt at 2.03 Å, 2 Mg at 2.03–2.11 Å
O ×8; neighbours 3 Mg at 1.94–2.04 Å, 1 Pt at 2.02 Å
Volume 76.5 Å³ per formula unit, formation energy -333 kcal/mol

---

### MgSm2PtO6
Space group P2_1/c (No. 14), 20 atoms in the conventional cell
Cell: a = 5.381 Å, b = 5.673 Å, c = 9.365 Å, β = 124.74 °
Sm ×4; neighbours 9 O at 2.29–3.21 Å
Mg ×2; neighbours 6 O at 2.02–2.07 Å
Pt ×2; neighbours 6 O at 2.01–2.02 Å
O ×4; neighbours 1 Pt at 2.01 Å, 1 Mg at 2.02 Å, 3 Sm at 2.29–3.21 Å
O ×4; neighbours 1 Pt at 2.02 Å, 1 Mg at 2.07 Å, 3 Sm at 2.34–2.70 Å
O ×4; neighbours 1 Pt at 2.02 Å, 1 Mg at 2.06 Å, 3 Sm at 2.33–2.70 Å
Volume 117.5 Å³ per formula unit, formation energy -643 kcal/mol


# Crystal structure (±3 kJ/mol per atom)

### Sr3MgPtO6
Space group R-3c (No. 167), 66 atoms in the conventional cell
Cell: a = 9.587 Å, c = 11.049 Å
Sr ×18 at 0.6667 0.9672 0.0833; neighbours 8 O at 2.46–2.70 Å
Mg ×6 at 0.0000 0.0000 0.7500; neighbours 6 O at 2.16 Å
Pt ×6 at 0.0000 0.0000 0.5000; neighbours 6 O at 2.02 Å
O ×36 at 0.1732 0.0215 0.1157; neighbours 1 Pt at 2.02 Å, 1 Mg at 2.16 Å, 4 Sr at 2.46–2.70 Å
Volume 146.6 Å³ per formula unit, formation energy −2722 kJ/mol
Same arrangement of atoms: Sr3ErRhO6, Sr3YRhO6, Sr3EuRhO6, Sr3GdRhO6